Polymorphs of NaMg14C (computed, machine-learned potential, ±7 meV/atom)

a) P1, 364.1 Å³ per formula unit, energy above the lowest 7 meV/atom
   Na: 12 Mg at 3.28–3.68 Å
   Mg: 6 to 12 Mg at 2.97–3.32 Å, 0 to 1 C at 2.12–2.18 Å, 0 to 3 Na at 3.28–3.68 Å
   C: 5 Mg at 2.12–2.18 Å

b) Pm, 362.3 Å³ per formula unit, energy above the lowest 0 meV/atom
   Na: 11 Mg at 3.02–3.64 Å
   Mg: 8 to 11 Mg at 3.06–3.45 Å, 0 to 2 Na at 3.02–3.64 Å, 0 to 1 C at 2.18–2.20 Å
   C: 6 Mg at 2.18–2.20 Å

* * *

Crystal structure (±5 kJ/mol per atom)

### NaC64
Space group P6_3/mmc (No. 194), 130 atoms in the conventional cell
Cell: a = 4.918 Å, c = 55.267 Å
Na ×2 at 0.3333 0.6667 0.2500; neighbours 12 C at 2.68 Å
C ×12 at 0.8335 0.1665 0.4700; neighbours 3 C at 1.42 Å
C ×12 at 0.3343 0.1671 0.5899; neighbours 3 C at 1.42 Å
C ×12 at 0.1667 0.8333 0.2911; neighbours 3 C at 1.42 Å, 1 Na at 2.68 Å
C ×12 at 0.5005 0.0010 0.2911; neighbours 3 C at 1.42 Å, 1 Na at 2.68 Å
C ×12 at 0.5003 0.0005 0.9101; neighbours 3 C at 1.42 Å
C ×4 at 0.0000 0.0000 0.7091; neighbours 3 C at 1.42 Å
C ×12 at 0.1669 0.3338 0.8502; neighbours 3 C at 1.42 Å
C ×4 at 0.6667 0.3333 0.5300; neighbours 3 C at 1.42 Å
C ×12 at 0.0009 0.5005 0.5300; neighbours 3 C at 1.42 Å
C ×4 at 0.6667 0.3333 0.2091; neighbours 3 C at 1.42 Å
C ×12 at 0.5002 0.4998 0.8502; neighbours 3 C at 1.42 Å
C ×4 at 0.0000 0.0000 0.0899; neighbours 3 C at 1.42 Å
C ×4 at 0.6667 0.3333 0.4101; neighbours 3 C at 1.42 Å
C ×4 at 0.0000 0.0000 0.8502; neighbours 3 C at 1.42 Å
C ×4 at 0.6667 0.3333 0.6498; neighbours 3 C at 1.42 Å
C ×4 at 0.0000 0.0000 0.5300; neighbours 3 C at 1.42 Å
Volume 578.7 Å³ per formula unit, formation energy -5 kJ/mol

* * *

Polymorphs of NaC (±0.3 kcal/mol)

a) I4_1/acd, 35.0 Å³ per formula unit, energy above the lowest 0.0 kcal/mol
   Na: 6 C at 2.59–2.75 Å, 6 Na at 3.18–3.46 Å
   C: 1 C at 1.26 Å, 6 Na at 2.59–2.75 Å
b) Immm, 34.9 Å³ per formula unit, energy above the lowest 0.1 kcal/mol
   Na: 6 C at 2.58–2.68 Å, 8 Na at 3.09–4.11 Å
   C: 1 C at 1.26 Å, 6 Na at 2.58–2.68 Å

* * *

Polymorphs of Na3MgCPO7 (±2 kcal/mol)

1) P2_1/m, 148.7 Å³ per formula unit, energy above the lowest 6.8 kcal/mol
   Na: 5 to 6 O at 2.20–2.61 Å
   Mg: 6 O at 1.97–2.50 Å
   P: 4 O at 1.52–1.55 Å
   C: 3 O at 1.27–1.30 Å
   O: 0 to 1 C at 1.27–1.30 Å, 2 to 3 Na at 2.20–2.61 Å, 0 to 1 Mg at 1.97–2.50 Å, 0 to 1 P at 1.52–1.55 Å

2) P2_1/m, 147.8 Å³ per formula unit, energy above the lowest 0.0 kcal/mol
   Na: 6 to 7 O at 2.29–2.77 Å
   Mg: 6 O at 2.00–2.21 Å
   P: 4 O at 1.53 Å
   C: 3 O at 1.28 Å
   O: 0 to 1 C at 1.28 Å, 0 to 1 Mg at 2.00–2.21 Å, 2 to 4 Na at 2.29–2.77 Å, 0 to 1 P at 1.53 Å

* * *

Polymorphs of Na6Mg2C4SO16 (±19 kJ/mol)

1) Fd-3m, 341.0 Å³ per formula unit, energy above the lowest 81.6 kJ/mol
   Na: 8 O at 2.33–2.73 Å
   Mg: 6 O at 2.03 Å
   C: 3 O at 1.28 Å
   S: 4 O at 1.48 Å
   O: 1 S at 1.48 Å, 3 Na at 2.59 Å
   O: 1 C at 1.28 Å, 1 Mg at 2.03 Å, 3 Na at 2.33–2.73 Å

2) Fd-3, 328.1 Å³ per formula unit, energy above the lowest 0.0 kJ/mol
   Na: 6 O at 2.36–2.46 Å
   Mg: 6 O at 2.07 Å
   C: 3 O at 1.28 Å
   S: 4 O at 1.48 Å
   O: 1 S at 1.48 Å, 3 Na at 2.46 Å
   O: 1 C at 1.28 Å, 1 Mg at 2.07 Å, 2 Na at 2.36–2.40 Å

* * *

Crystal structure (±3 kJ/mol per atom)

Na3C3S3O13
Space group P2_1 (No. 4), 88 atoms in the conventional cell
Cell: a = 9.496 Å, b = 10.714 Å, c = 12.705 Å, β = 107.53 °
Na ×2; neighbours 6 O at 2.22–2.91 Å
Na ×2; neighbours 6 O at 2.21–2.85 Å
Na ×2; neighbours 8 O at 2.40–2.78 Å
Na ×2; neighbours 7 O at 2.36–2.60 Å
Na ×2; neighbours 6 O at 2.25–2.96 Å
Na ×2; neighbours 6 O at 2.21–2.91 Å
C ×2; neighbours 2 C at 1.40 Å, 1 S at 1.82 Å
C ×2; neighbours 2 C at 1.40 Å, 1 S at 1.81 Å
C ×2; neighbours 2 C at 1.40 Å, 1 S at 1.84 Å
C ×2; neighbours 2 C at 1.40 Å, 1 S at 1.84 Å
C ×2; neighbours 2 C at 1.40 Å, 1 S at 1.82 Å
C ×2; neighbours 2 C at 1.40 Å, 1 S at 1.82 Å
S ×2; neighbours 3 O at 1.45 Å, 1 C at 1.84 Å
S ×2; neighbours 3 O at 1.44 Å, 1 C at 1.84 Å
S ×2; neighbours 3 O at 1.44–1.46 Å, 1 C at 1.82 Å
S ×2; neighbours 3 O at 1.44 Å, 1 C at 1.81 Å
S ×2; neighbours 3 O at 1.43–1.45 Å, 1 C at 1.82 Å
S ×2; neighbours 3 O at 1.43–1.45 Å, 1 C at 1.82 Å
O ×2; neighbours 2 Na at 2.52–2.61 Å
O ×2; neighbours 2 Na at 2.51–2.68 Å
O ×2; neighbours 1 S at 1.45 Å, 2 Na at 2.25–2.56 Å
O ×2; neighbours 1 S at 1.45 Å, 2 Na at 2.21–2.49 Å
O ×2; neighbours 1 S at 1.45 Å, 1 Na at 2.47 Å
O ×2; neighbours 1 S at 1.44 Å, 1 Na at 2.56 Å
O ×2; neighbours 1 S at 1.45 Å, 2 Na at 2.42–2.44 Å
O ×2; neighbours 1 S at 1.45 Å, 2 Na at 2.38–2.40 Å
O ×2; neighbours 1 S at 1.46 Å, 2 Na at 2.36–2.40 Å
O ×2; neighbours 1 S at 1.45 Å, 2 Na at 2.34–2.45 Å
O ×2; neighbours 1 O at 1.21 Å, 2 Na at 2.91–2.96 Å
O ×2; neighbours 1 O at 1.20 Å, 2 Na at 2.85–2.91 Å
O ×2; neighbours 1 S at 1.44 Å, 1 Na at 2.40 Å
O ×2; neighbours 1 S at 1.44 Å, 1 Na at 2.37 Å
O ×2; neighbours 1 S at 1.45 Å, 2 Na at 2.36–2.49 Å
O ×2; neighbours 1 S at 1.46 Å, 3 Na at 2.54–2.60 Å
O ×2; neighbours 1 O at 1.21 Å
O ×2; neighbours 1 O at 1.20 Å
O ×2; neighbours 1 O at 1.20 Å, 1 Na at 2.78 Å
O ×2; neighbours 1 O at 1.20 Å
O ×2; neighbours 1 S at 1.45 Å, 1 Na at 2.42 Å
O ×2; neighbours 1 S at 1.46 Å, 2 Na at 2.48–2.53 Å
O ×2; neighbours 1 S at 1.45 Å, 2 Na at 2.27–2.51 Å
O ×2; neighbours 1 S at 1.45 Å, 2 Na at 2.28–2.57 Å
O ×2; neighbours 1 S at 1.43 Å, 1 Na at 2.22 Å
O ×2; neighbours 1 S at 1.43 Å, 1 Na at 2.21 Å
Volume 308.1 Å³ per formula unit, formation energy -2060 kJ/mol

* * *

Polymorphs of NaCO2 (±7 meV/atom)

1) C2/c, 53.8 Å³ per formula unit, relative energy 444 meV/atom; a = 6.463 Å, b = 5.845 Å, c = 6.292 Å, β = 115.2 °
   Na (0.500, 0.323, 0.750): 6 O at 2.36–2.58 Å
   C (0.500, 0.809, 0.750): 2 O at 1.24 Å
   O (0.382, 0.721, 0.841): 1 C at 1.24 Å, 3 Na at 2.36–2.58 Å

2) P2_1/c, 46.2 Å³ per formula unit, relative energy 0 meV/atom; a = 3.424 Å, b = 5.231 Å, c = 10.323 Å, β = 92.5 °
   Na (0.300, 0.557, 0.356): 6 O at 2.31–2.49 Å
   C (0.115, 0.543, 0.064): 2 O at 1.25 Å, 1 C at 1.57 Å
   O (0.171, 0.122, 0.651): 1 C at 1.25 Å, 3 Na at 2.33–2.48 Å
   O (0.227, 0.729, 0.569): 1 C at 1.25 Å, 3 Na at 2.31–2.49 Å

* * *

NaQC2O6 (Pmc2_1), Q = La, Ce, Nd and Sm (±0.03 eV per atom)

compound,a (Å),b (Å),c (Å),formation energy from the elements (eV per formula unit)
NaLaC2O6,5.137,6.402,7.167,-23.93
NaCeC2O6,5.112,6.361,7.100,-23.83
NaNdC2O6,5.079,6.313,7.034,-23.69
NaSmC2O6,5.055,6.279,6.975,-23.59

* * *

Polymorphs of NaMg6C (±5 kJ/mol)

A) Cm, 170.8 Å³ per formula unit, energy above the lowest 0.0 kJ/mol; a = 13.602 Å, b = 3.446 Å, c = 8.024 Å, β = 114.8 °
   Na (0.207, 0.500, 0.128): 1 C at 2.84 Å, 11 Mg at 3.17–3.82 Å, 2 Na at 3.45 Å
   Mg (0.236, 0.000, 0.493): 2 C at 2.27 Å, 9 Mg at 2.69–3.45 Å, 2 Na at 3.28 Å
   Mg (0.038, 0.000, 0.213): 2 C at 2.21 Å, 8 Mg at 2.69–3.45 Å, 2 Na at 3.17 Å
   Mg (0.965, 0.000, 0.751): 11 Mg at 3.14–3.45 Å, 2 Na at 3.82 Å
   Mg (0.149, 0.500, 0.689): 1 C at 2.25 Å, 9 Mg at 2.82–3.45 Å, 1 Na at 3.27 Å
   Mg (0.941, 0.500, 0.394): 1 C at 2.41 Å, 9 Mg at 2.82–3.45 Å, 2 Na at 3.46 Å
   Mg (0.848, 0.500, 0.941): 10 Mg at 3.11–3.45 Å, 2 Na at 3.36 Å
   C (0.118, 0.500, 0.390): 6 Mg at 2.21–2.41 Å, 1 Na at 2.84 Å
B) P1, 189.5 Å³ per formula unit, energy above the lowest 49.5 kJ/mol; a = 3.229 Å, b = 5.758 Å, c = 10.951 Å, α = 75.5 °, β = 83.0 °, γ = 74.4 °
   Na (0.592, 0.822, 0.430): 2 Na at 3.23 Å, 7 Mg at 3.34–3.70 Å
   Mg (0.658, 0.264, 0.930): 1 C at 2.26 Å, 11 Mg at 2.89–3.35 Å
   Mg (0.403, 0.795, 0.902): 1 C at 2.32 Å, 11 Mg at 2.89–3.35 Å
   Mg (0.082, 0.209, 0.164): 2 C at 2.24 Å, 7 Mg at 2.75–3.29 Å, 2 Na at 3.49–3.68 Å
   Mg (0.850, 0.714, 0.137): 2 C at 2.23 Å, 8 Mg at 2.75–3.35 Å, 1 Na at 3.39 Å
   Mg (0.099, 0.580, 0.700): 9 Mg at 3.01–3.23 Å, 2 Na at 3.34 Å
   Mg (0.831, 0.137, 0.654): 8 Mg at 3.01–3.35 Å, 2 Na at 3.65–3.70 Å
   C (0.485, 0.479, 0.083): 6 Mg at 2.23–2.32 Å

* * *

Polymorphs of Na4CO4 (±6 kJ/mol)

a) P-43m, 99.1 Å³ per formula unit, relative energy 225.0 kJ/mol; a = 4.628 Å
   Na: 6 O at 2.24–2.58 Å, 1 C at 2.26 Å
   C: 4 O at 1.44 Å, 4 Na at 2.26 Å
   O: 1 C at 1.44 Å, 6 Na at 2.24–2.58 Å

b) R3m, 126.7 Å³ per formula unit, relative energy 180.2 kJ/mol; a = 6.157 Å, c = 11.578 Å
   Na: 3 to 6 O at 2.12–2.89 Å
   C: 4 O at 1.36–1.43 Å
   O: 1 C at 1.36–1.43 Å, 3 to 4 Na at 2.12–2.89 Å

c) C2, 113.1 Å³ per formula unit, relative energy 74.7 kJ/mol; a = 9.016 Å, b = 5.224 Å, c = 5.380 Å, β = 116.8 °
   Na: 4 to 6 O at 2.17–3.02 Å
   C: 4 O at 1.40–1.42 Å
   O: 1 C at 1.40–1.42 Å, 5 Na at 2.17–3.02 Å

d) P1, 126.4 Å³ per formula unit, relative energy 0.0 kJ/mol; a = 3.604 Å, b = 5.566 Å, c = 6.465 Å, α = 88.4 °, β = 82.1 °, γ = 79.9 °
   Na: 4 to 5 O at 2.17–2.60 Å
   C: 3 O at 1.28–1.30 Å
   O: 0 to 1 C at 1.28–1.30 Å, 3 to 6 Na at 2.17–2.60 Å